Crystal structure (computed, ±0.05 eV/atom)

### LaPrIn2
Space group Fm-3m (No. 225), 16 atoms in the conventional cell
Cell: a = 7.762 Å
La ×4 at 0.0000 0.0000 0.5000; neighbours 8 In at 3.36 Å, 6 Pr at 3.88 Å
Pr ×4 at 0.5000 0.5000 0.0000; neighbours 8 In at 3.36 Å, 6 La at 3.88 Å
In ×8 at 0.2500 0.7500 0.2500; neighbours 4 La at 3.36 Å, 4 Pr at 3.36 Å
Volume 116.9 Å³ per formula unit, formation energy -0.603 eV/atom

---

Crystal structures (±0.03 eV per atom)

### Na5Ca2Fe3P6O24
Space group P1 (No. 1), 40 atoms in the conventional cell
Cell: a = 6.432 Å, b = 8.654 Å, c = 8.951 Å, α = 91.11 °, β = 107.45 °, γ = 106.46 °
Na ×1; neighbours 6 O at 2.30–2.69 Å
Na ×1; neighbours 8 O at 2.35–2.78 Å
Na ×1; neighbours 7 O at 2.30–3.02 Å
Na ×1; neighbours 6 O at 2.24–2.49 Å
Na ×1; neighbours 7 O at 2.35–2.61 Å
Ca ×1; neighbours 8 O at 2.20–2.98 Å
Ca ×1; neighbours 8 O at 2.27–2.89 Å
Fe ×1; neighbours 6 O at 1.90–2.11 Å
Fe ×1; neighbours 6 O at 2.00–2.07 Å
Fe ×1; neighbours 6 O at 1.96–2.19 Å
P ×1; neighbours 4 O at 1.52–1.55 Å
P ×1; neighbours 4 O at 1.50–1.55 Å
P ×1; neighbours 4 O at 1.52–1.56 Å
P ×1; neighbours 4 O at 1.52–1.55 Å
P ×1; neighbours 4 O at 1.50–1.57 Å
P ×1; neighbours 4 O at 1.52–1.55 Å
O ×1; neighbours 1 P at 1.52 Å, 2 Ca at 2.33–2.35 Å, 1 Na at 2.57 Å
O ×1; neighbours 1 P at 1.55 Å, 1 Fe at 2.00 Å, 1 Ca at 2.43 Å, 1 Na at 2.62 Å
O ×1; neighbours 1 P at 1.54 Å, 1 Fe at 2.00 Å, 2 Na at 2.41–2.72 Å
O ×1; neighbours 1 P at 1.55 Å, 1 Fe at 1.96 Å, 2 Na at 2.45–2.47 Å
O ×1; neighbours 1 P at 1.56 Å, 2 Fe at 2.07–2.13 Å
O ×1; neighbours 1 P at 1.54 Å, 1 Fe at 2.01 Å, 1 Ca at 2.50 Å
O ×1; neighbours 1 P at 1.57 Å, 2 Fe at 2.11–2.19 Å
O ×1; neighbours 1 P at 1.54 Å, 1 Fe at 2.06 Å, 1 Ca at 2.33 Å
O ×1; neighbours 1 P at 1.54 Å, 1 Fe at 1.96 Å, 1 Na at 2.49 Å
O ×1; neighbours 1 P at 1.54 Å, 1 Fe at 2.00 Å, 1 Na at 2.43 Å
O ×1; neighbours 1 P at 1.56 Å, 1 Fe at 2.01 Å, 1 Ca at 2.43 Å, 1 Na at 2.78 Å
O ×1; neighbours 1 P at 1.53 Å, 2 Ca at 2.27–2.32 Å, 1 Na at 2.64 Å
O ×1; neighbours 1 P at 1.54 Å, 1 Fe at 2.07 Å, 1 Na at 2.40 Å, 1 Ca at 2.89 Å
O ×1; neighbours 1 P at 1.55 Å, 1 Fe at 1.99 Å, 1 Na at 2.44 Å, 1 Ca at 2.82 Å
O ×1; neighbours 1 P at 1.50 Å, 1 Ca at 2.20 Å, 3 Na at 2.25–3.02 Å
O ×1; neighbours 1 P at 1.54 Å, 1 Fe at 1.90 Å, 1 Na at 2.41 Å
O ×1; neighbours 1 P at 1.53 Å, 2 Na at 2.29–2.83 Å, 2 Ca at 2.41–2.98 Å
O ×1; neighbours 1 P at 1.52 Å, 2 Na at 2.30–2.49 Å, 1 Ca at 2.37 Å
O ×1; neighbours 1 P at 1.50 Å, 3 Na at 2.24–2.43 Å
O ×1; neighbours 1 P at 1.52 Å, 3 Na at 2.43–2.50 Å, 1 Ca at 2.56 Å
O ×1; neighbours 1 P at 1.52 Å, 2 Na at 2.30–2.35 Å, 1 Ca at 2.32 Å
O ×1; neighbours 1 P at 1.55 Å, 1 Fe at 1.97 Å, 2 Na at 2.43–2.71 Å
O ×1; neighbours 1 P at 1.55 Å, 1 Fe at 2.05 Å, 2 Na at 2.52–2.53 Å
O ×1; neighbours 1 P at 1.55 Å, 1 Fe at 1.96 Å, 2 Na at 2.66–2.69 Å
Volume 452.8 Å³ per formula unit, formation energy -103.50 eV per formula unit

### Li3MnSi2O7
Space group P2_1 (No. 4), 78 atoms in the conventional cell
Cell: a = 8.359 Å, b = 12.839 Å, c = 8.482 Å, β = 118.62 °
Li ×2; neighbours 3 O at 1.82–2.02 Å
Li ×2; neighbours 4 O at 1.91–2.03 Å
Li ×2; neighbours 4 O at 1.88–2.13 Å
Li ×2; neighbours 5 O at 2.03–2.39 Å
Li ×2; neighbours 3 O at 1.79–2.06 Å
Li ×2; neighbours 4 O at 1.84–2.43 Å
Li ×2; neighbours 4 O at 1.93–2.12 Å
Li ×2; neighbours 4 O at 1.90–1.97 Å
Li ×2; neighbours 4 O at 1.90–2.14 Å
Mn ×2; neighbours 5 O at 1.91–2.03 Å
Mn ×2; neighbours 6 O at 1.91–2.27 Å
Mn ×2; neighbours 6 O at 1.92–2.28 Å
Si ×2; neighbours 4 O at 1.61–1.67 Å
Si ×2; neighbours 4 O at 1.59–1.66 Å
Si ×2; neighbours 4 O at 1.60–1.67 Å
Si ×2; neighbours 4 O at 1.60–1.65 Å
Si ×2; neighbours 4 O at 1.61–1.67 Å
Si ×2; neighbours 4 O at 1.57–1.65 Å
O ×2; neighbours 1 Si at 1.57 Å, 2 Li at 1.79–1.82 Å
O ×2; neighbours 1 Si at 1.61 Å, 1 Li at 1.91 Å, 1 Mn at 2.03 Å
O ×2; neighbours 2 Si at 1.66 Å, 1 Li at 1.93 Å
O ×2; neighbours 1 Si at 1.63 Å, 1 Mn at 1.94 Å, 2 Li at 2.05–2.13 Å
O ×2; neighbours 1 Si at 1.61 Å, 2 Li at 1.91–1.96 Å, 1 Mn at 2.21 Å
O ×2; neighbours 1 Si at 1.59 Å, 1 Mn at 1.91 Å, 1 Li at 1.91 Å
O ×2; neighbours 1 Si at 1.61 Å, 2 Li at 1.86–2.06 Å, 1 Mn at 2.20 Å
O ×2; neighbours 1 Si at 1.64 Å, 1 Mn at 1.93 Å, 1 Li at 2.00 Å
O ×2; neighbours 1 Si at 1.63 Å, 2 Li at 1.90–2.37 Å, 1 Mn at 1.94 Å
O ×2; neighbours 1 Si at 1.63 Å, 2 Li at 1.91–2.06 Å, 1 Mn at 1.97 Å
O ×2; neighbours 1 Si at 1.63 Å, 1 Mn at 1.93 Å, 2 Li at 1.93–2.24 Å
O ×2; neighbours 1 Si at 1.63 Å, 1 Mn at 1.95 Å, 2 Li at 2.03–2.12 Å
O ×2; neighbours 1 Si at 1.62 Å, 1 Mn at 1.94 Å, 2 Li at 2.02–2.43 Å
O ×2; neighbours 2 Si at 1.65–1.67 Å, 1 Li at 1.93 Å
O ×2; neighbours 1 Si at 1.63 Å, 1 Mn at 1.94 Å, 2 Li at 1.97–2.04 Å
O ×2; neighbours 2 Si at 1.65 Å, 1 Li at 1.88 Å
O ×2; neighbours 1 Si at 1.62 Å, 1 Li at 1.90 Å, 1 Mn at 1.91 Å
O ×2; neighbours 1 Si at 1.64 Å, 1 Mn at 1.91 Å, 2 Li at 2.10–2.14 Å
O ×2; neighbours 1 Si at 1.62 Å, 2 Li at 1.89–1.97 Å, 1 Mn at 2.28 Å
O ×2; neighbours 1 Si at 1.60 Å, 2 Li at 1.84–2.03 Å, 1 Mn at 2.27 Å
O ×2; neighbours 1 Si at 1.60 Å, 1 Mn at 1.92 Å, 2 Li at 1.93–2.39 Å
Volume 133.2 Å³ per formula unit, formation energy -35.07 eV per formula unit

### CaSnSi4O10
Space group P4/ncc (No. 130), 64 atoms in the conventional cell
Cell: a = 7.380 Å, c = 15.820 Å
Ca ×4; neighbours 8 O at 2.35–2.85 Å
Si ×16; neighbours 4 O at 1.59–1.63 Å
Sn ×4; neighbours 4 O at 2.22 Å
O ×16; neighbours 1 Si at 1.59 Å, 1 Sn at 2.22 Å, 1 Ca at 2.35 Å
O ×16; neighbours 2 Si at 1.62 Å, 1 Ca at 2.85 Å
O ×8; neighbours 2 Si at 1.60 Å
Volume 215.4 Å³ per formula unit, formation energy -47.74 eV per formula unit

### VO2
Space group I-4 (No. 82), 24 atoms in the conventional cell
Cell: a = 5.727 Å, c = 8.348 Å
V ×8; neighbours 6 O at 1.75–2.07 Å, 3 V at 2.86 Å
O ×8; neighbours 3 V at 1.75–2.07 Å
O ×8; neighbours 3 V at 1.89–2.01 Å
Volume 34.2 Å³ per formula unit, formation energy -6.92 eV per formula unit